Relaxed crystal structures (computed, ±0.03 eV/atom)

ZnV3P4O14
Space group P2_1/c (No. 14), 44 atoms in the conventional cell
Cell: a = 7.199 Å, b = 7.309 Å, c = 9.686 Å, β = 112.47 °
V ×4 at 0.8199 0.1360 0.4844; neighbours 6 O at 2.08–2.23 Å
V ×2 at 0.0000 0.0000 0.0000; neighbours 6 O at 2.09–2.22 Å
Zn ×2 at 0.5000 0.0000 0.0000; neighbours 4 O at 2.11–2.20 Å
P ×4 at 0.4182 0.9091 0.3028; neighbours 4 O at 1.49–1.60 Å
P ×4 at 0.1453 0.2063 0.3182; neighbours 4 O at 1.51–1.58 Å
O ×4 at 0.2086 0.3864 0.4025; neighbours 1 P at 1.52 Å, 1 Zn at 2.11 Å, 1 V at 2.22 Å
O ×4 at 0.7081 0.3843 0.3656; neighbours 1 P at 1.54 Å, 2 V at 2.13–2.18 Å
O ×4 at 0.3725 0.7632 0.3973; neighbours 1 P at 1.52 Å, 1 Zn at 2.20 Å, 1 V at 2.23 Å
O ×4 at 0.3482 0.1002 0.3474; neighbours 2 P at 1.58–1.60 Å
O ×4 at 0.6327 0.5556 0.8299; neighbours 1 P at 1.49 Å, 1 V at 2.12 Å
O ×4 at 0.9596 0.7843 0.8495; neighbours 1 P at 1.51 Å, 2 V at 2.08 Å
O ×4 at 0.0293 0.4106 0.8866; neighbours 1 P at 1.51 Å, 2 V at 2.09 Å
Volume 235.5 Å³ per formula unit, formation energy -2.408 eV/atom

ZnCoV2O7
Space group P2_1/c (No. 14), 88 atoms in the conventional cell
Cell: a = 6.463 Å, b = 13.893 Å, c = 11.690 Å, β = 100.86 °
V ×4 at 0.6816 0.8996 0.0200; neighbours 4 O at 1.64–1.76 Å
V ×4 at 0.0620 0.0144 0.3176; neighbours 5 O at 1.65–2.06 Å, 1 V at 2.79 Å
V ×4 at 0.0055 0.7113 0.2218; neighbours 5 O at 1.66–2.48 Å, 1 V at 2.79 Å
V ×4 at 0.6307 0.1399 0.4998; neighbours 4 O at 1.69–1.74 Å
Zn ×4 at 0.4703 0.5085 0.2672; neighbours 5 O at 2.04–2.13 Å
Zn ×4 at 0.1977 0.8699 0.0738; neighbours 6 O at 2.04–2.26 Å
Co ×4 at 0.8715 0.6934 0.9484; neighbours 5 O at 1.95–2.15 Å
Co ×4 at 0.5134 0.7664 0.7723; neighbours 5 O at 1.95–2.19 Å
O ×4 at 0.7830 0.0079 0.0204; neighbours 1 V at 1.64 Å, 1 Zn at 2.04 Å
O ×4 at 0.5195 0.8902 0.1251; neighbours 1 V at 1.76 Å, 2 Zn at 2.06 Å
O ×4 at 0.5371 0.8800 0.8811; neighbours 1 V at 1.74 Å, 1 Co at 2.01 Å, 1 Zn at 2.04 Å
O ×4 at 0.8016 0.2666 0.0187; neighbours 1 V at 1.69 Å, 1 Co at 2.15 Å, 1 Zn at 2.18 Å
O ×4 at 0.5297 0.3766 0.8533; neighbours 1 V at 1.73 Å, 1 Co at 2.10 Å, 1 Zn at 2.13 Å
O ×4 at 0.4422 0.3338 0.0806; neighbours 1 V at 1.72 Å, 2 Co at 2.03–2.19 Å
O ×4 at 0.1683 0.4605 0.1917; neighbours 1 V at 1.65 Å, 1 Zn at 2.09 Å
O ×4 at 0.7918 0.4747 0.2774; neighbours 1 V at 1.68 Å, 2 Zn at 2.11–2.26 Å
O ×4 at 0.7768 0.4618 0.0500; neighbours 2 V at 1.74–1.85 Å
O ×4 at 0.0773 0.8857 0.8027; neighbours 2 V at 1.66–2.06 Å
O ×4 at 0.8141 0.7355 0.7851; neighbours 1 V at 1.72 Å, 2 Co at 1.96 Å
O ×4 at 0.8919 0.6812 0.5521; neighbours 2 V at 1.75–2.48 Å, 1 Zn at 2.07 Å, 1 Co at 2.11 Å
O ×4 at 0.2254 0.7205 0.7235; neighbours 1 V at 1.71 Å, 1 Co at 1.95 Å, 1 Zn at 2.13 Å
O ×4 at 0.9108 0.8677 0.6010; neighbours 2 V at 1.80–1.89 Å, 1 Co at 1.95 Å
Volume 128.9 Å³ per formula unit, formation energy -2.039 eV/atom

B2O3
Space group P1 (No. 1), 100 atoms in the conventional cell
Cell: a = 10.453 Å, b = 10.560 Å, c = 11.034 Å, α = 90.38 °, β = 95.91 °, γ = 97.52 °
B: neighbours 2 to 4 O at 1.21–1.70 Å
O: neighbours 1 to 3 B at 1.21–1.70 Å
Volume 60.0 Å³ per formula unit, formation energy -2.544 eV/atom